Crystal structures (computed, machine-learned potential, ±0.05 eV per atom)

NiZr9Mo4O3
Space group P6_3/mmc (No. 194), 34 atoms in the conventional cell
Cell: a = 8.633 Å, c = 8.642 Å
Zr ×12; neighbours 2 O at 2.31 Å, 1 Ni at 2.58 Å, 4 Mo at 2.98–3.15 Å
Zr ×6; neighbours 2 O at 2.25 Å, 2 Mo at 2.93 Å, 1 Ni at 3.11 Å
Ni ×2; neighbours 9 Zr at 2.58–3.11 Å
Mo ×6; neighbours 4 Mo at 2.69–2.78 Å, 8 Zr at 2.93–3.15 Å
Mo ×2; neighbours 6 Mo at 2.69 Å, 6 Zr at 3.08 Å
O ×6; neighbours 6 Zr at 2.25–2.31 Å
Volume 278.9 Å³ per formula unit, formation energy -20.05 eV per formula unit

Bi5O4F7
Space group Aea2 (No. 41), 128 atoms in the conventional cell
Cell: a = 12.217 Å, b = 27.740 Å, c = 5.485 Å
Bi ×8; neighbours 4 O at 2.23–2.53 Å, 4 F at 2.38–2.74 Å
Bi ×8; neighbours 4 O at 2.18–2.46 Å, 1 F at 2.29 Å
Bi ×8; neighbours 2 O at 2.14–2.46 Å, 5 F at 2.21–2.66 Å
Bi ×8; neighbours 3 O at 2.16–2.50 Å, 4 F at 2.32–2.55 Å
Bi ×8; neighbours 3 F at 2.22–2.41 Å, 3 O at 2.22–2.78 Å
O ×8; neighbours 4 Bi at 2.16–2.46 Å
O ×8; neighbours 4 Bi at 2.22–2.50 Å
O ×8; neighbours 4 Bi at 2.14–2.78 Å
O ×4; neighbours 4 Bi at 2.24–2.32 Å
O ×4; neighbours 4 Bi at 2.18–2.53 Å
F ×8; neighbours 3 Bi at 2.29–2.56 Å
F ×8; neighbours 1 Bi at 2.22 Å
F ×8; neighbours 3 Bi at 2.32–2.74 Å
F ×8; neighbours 1 Bi at 2.28 Å
F ×8; neighbours 3 Bi at 2.26–2.55 Å
F ×8; neighbours 2 Bi at 2.21–2.66 Å
F ×8; neighbours 4 Bi at 2.36–2.54 Å
Volume 232.4 Å³ per formula unit, formation energy -30.51 eV per formula unit

CdC8N6
Space group P31m (No. 157), 45 atoms in the conventional cell
Cell: a = 13.325 Å, c = 5.044 Å
Cd ×1; neighbours 6 N at 2.33 Å
Cd ×2; neighbours 6 N at 2.31 Å
C ×3; neighbours 3 C at 1.40 Å
C ×3; neighbours 1 N at 1.16 Å, 1 C at 1.40 Å
C ×6; neighbours 1 N at 1.16 Å, 1 C at 1.40 Å
C ×3; neighbours 3 C at 1.40 Å
C ×3; neighbours 1 N at 1.16 Å, 1 C at 1.40 Å
C ×6; neighbours 1 N at 1.16 Å, 1 C at 1.40 Å
N ×3; neighbours 1 C at 1.16 Å, 1 Cd at 2.33 Å
N ×6; neighbours 1 C at 1.16 Å, 1 Cd at 2.32 Å
N ×3; neighbours 1 C at 1.16 Å, 1 Cd at 2.33 Å
N ×6; neighbours 1 C at 1.16 Å, 1 Cd at 2.31 Å
Volume 258.5 Å³ per formula unit, formation energy 6.83 eV per formula unit
Same arrangement of atoms: MgC8N6